## Reactions of solids, 0 K (calculated, machine-learned potential)

Y2S3 + 2 LaF3 -> 2 YF3 + La2S3   -11 ± 7 kcal/mol
Rb2Te + BeI2 -> 2 RbI + BeTe   -54 ± 4 kcal/mol
3 Cs2S + 2 LuBr3 -> 6 CsBr + Lu2S3   -217 ± 9 kcal/mol
3 CdCl2 + 2 NdBr3 -> 3 CdBr2 + 2 NdCl3   -30 ± 3 kcal/mol
2 AgCl + MgO -> Ag2O + MgCl2   43 ± 2 kcal/mol
Na2Se + BeI2 -> 2 NaI + BeSe   -49 ± 4 kcal/mol
Al2Te3 + 2 GdCl3 -> 2 AlCl3 + Gd2Te3   22 ± 9 kcal/mol
MgS + ZnO -> MgO + ZnS   -28 ± 2 kcal/mol
3 K2S + 2 YBr3 -> 6 KBr + Y2S3   -177 ± 9 kcal/mol
MgS + CdF2 -> MgF2 + CdS   -57 ± 3 kcal/mol